Polymorphs of La2AgTl (computed, from a machine-learned potential, ±3 kJ/mol)

1) Amm2, 114.9 Å³ per formula unit, energy above the lowest 3.5 kJ/mol; a = 3.788 Å, b = 7.893 Å, c = 7.689 Å
   La (0.500, 0.768, 0.376): 4 Ag at 3.30–3.41 Å, 4 Tl at 3.32–3.39 Å, 6 La at 3.66–4.24 Å
   Tl (0.000, 0.000, 0.653): 8 La at 3.32–3.39 Å, 1 Ag at 3.40 Å
   Ag (0.000, 0.000, 0.095): 8 La at 3.30–3.41 Å, 1 Tl at 3.40 Å

2) Fm-3m, 116.4 Å³ per formula unit, energy above the lowest 0.0 kJ/mol; a = 7.751 Å
   La (0.250, 0.750, 0.750): 4 Tl at 3.36 Å, 4 Ag at 3.36 Å, 6 La at 3.88 Å
   Tl (0.000, 0.000, 0.500): 8 La at 3.36 Å
   Ag (0.500, 0.500, 0.000): 8 La at 3.36 Å